## Crystal structures (calculated, machine-learned potential, ±5 kJ/mol per atom)

LuH2ClO2
Space group Pnma (No. 62), 24 atoms in the conventional cell
Cell: a = 12.593 Å, b = 3.490 Å, c = 6.164 Å
Lu ×4 at 0.5532 0.7500 0.7500
H ×4 at 0.3471 0.7500 0.5471
H ×4 at 0.8823 0.2500 0.6897
Cl ×4 at 0.2116 0.2500 0.6154
O ×4 at 0.5799 0.2500 0.5012
O ×4 at 0.9533 0.2500 0.6299
Volume 67.7 Å³ per formula unit, formation energy -1358 kJ/mol

MgH6N2Cl2
Space group C2 (No. 5), 22 atoms in the conventional cell
Cell: a = 8.125 Å, b = 8.062 Å, c = 3.720 Å, β = 91.44 °
Mg ×2 at 0.0000 0.0078 0.0000
H ×4 at 0.8115 0.6080 0.1488
H ×4 at 0.8145 0.5106 0.7693
H ×4 at 0.1879 0.4063 0.8595
N ×4 at 0.2366 0.5081 0.9846
Cl ×2 at 0.0000 0.7935 0.5000
Cl ×2 at 0.0000 0.2225 0.5000
Volume 121.8 Å³ per formula unit, formation energy -985 kJ/mol

MgH6N2Cl2
Space group Imma (No. 74), 44 atoms in the conventional cell
Cell: a = 7.418 Å, b = 8.105 Å, c = 8.108 Å
Mg ×4 at 0.5000 0.2500 0.7548
H ×8 at 0.5000 0.9289 0.6537
H ×16 at 0.6083 0.9410 0.8278
N ×8 at 0.5000 0.9861 0.7653
Cl ×8 at 0.7420 0.7500 0.4639
Volume 121.9 Å³ per formula unit, formation energy -986 kJ/mol

MgH12Cl2O6
Space group C2/m (No. 12), 42 atoms in the conventional cell
Cell: a = 9.782 Å, b = 6.945 Å, c = 6.072 Å, β = 92.93 °
Mg ×2 at 0.0000 0.0000 0.0000
H ×4 at 0.2406 0.0000 0.2572
H ×4 at 0.2748 0.0000 0.0080
H ×8 at 0.5218 0.1972 0.2847
H ×8 at 0.3809 0.2987 0.3191
Cl ×4 at 0.3143 0.0000 0.6076
O ×4 at 0.2011 0.0000 0.1075
O ×8 at 0.4552 0.2878 0.2210
Volume 206.0 Å³ per formula unit, formation energy -2670 kJ/mol

MgH12Cl2O10
Space group P4_2/nmc (No. 137), 50 atoms in the conventional cell, origin choice 2
Cell: a = 7.365 Å, c = 9.990 Å
Mg ×2 at 0.7500 0.2500 0.7500
H ×8 at 0.7500 0.3585 0.0089
H ×16 at 0.4446 0.0557 0.8050
Cl ×4 at 0.2500 0.2500 0.4970
O ×8 at 0.4233 0.2500 0.4047
O ×4 at 0.7500 0.2500 0.9539
O ×8 at 0.5540 0.0540 0.7500
Volume 270.9 Å³ per formula unit, formation energy -2501 kJ/mol

MgH24Cl2O12
Space group P2_1/c (No. 14), 78 atoms in the conventional cell
Cell: a = 7.344 Å, b = 14.303 Å, c = 8.752 Å, β = 117.02 °
Mg ×2 at 0.5000 0.5000 0.0000
H ×4 at 0.1145 0.4622 0.7526
H ×4 at 0.7376 0.2966 0.5149
H ×4 at 0.5225 0.3341 0.4792
H ×4 at 0.2283 0.5564 0.3967
H ×4 at 0.0276 0.2349 0.5541
H ×4 at 0.7838 0.3896 0.9816
H ×4 at 0.4177 0.3256 0.0715
H ×4 at 0.1755 0.4507 0.3622
H ×4 at 0.2622 0.4070 0.7001
H ×4 at 0.7541 0.4678 0.8475
H ×4 at 0.0066 0.2044 0.7135
H ×4 at 0.5677 0.3678 0.2481
Cl ×4 at 0.2328 0.3098 0.4849
O ×4 at 0.1468 0.5115 0.3070
O ×4 at 0.9287 0.2109 0.5897
O ×4 at 0.5147 0.3757 0.1244
O ×4 at 0.6447 0.3498 0.4680
O ×4 at 0.2578 0.4502 0.7834
O ×4 at 0.6995 0.4430 0.9217
Volume 409.6 Å³ per formula unit, formation energy -4629 kJ/mol